Relaxed crystal structures (calculated, ±5 kJ/mol per atom)

ZrCo2In
Space group Fm-3m (No. 225), 16 atoms in the conventional cell
Cell: a = 6.238 Å
Zr ×4 at 0.0000 0.5000 0.0000
In ×4 at 0.5000 0.5000 0.0000
Co ×8 at 0.2500 0.7500 0.2500
Volume 60.7 Å³ per formula unit, formation energy -148 kJ/mol
Same arrangement of atoms: Li2IrGa, Hf2ReRh, Pd2CuZn, MoFe2Al

SrCa7Mn5Ti3O24
Space group P1 (No. 1), 160 atoms in the conventional cell
Cell: a = 10.618 Å, b = 10.662 Å, c = 15.040 Å, α = 90.00 °, β = 89.99 °, γ = 89.99 °
Sr: neighbours 12 O at 2.40–3.14 Å
Ca: neighbours 10 to 12 O at 2.30–3.15 Å
Ti: neighbours 6 O at 1.89–1.98 Å
Mn: neighbours 6 O at 1.85–1.94 Å
O: neighbours 0 to 2 Ti at 1.89–1.98 Å, 1 to 4 Ca at 2.30–3.15 Å, 0 to 3 Sr at 2.40–3.14 Å, 0 to 2 Mn at 1.85–1.94 Å
Volume 425.7 Å³ per formula unit, formation energy -11117 kJ/mol

Mn2Cr3Ti3O16
Space group P1 (No. 1), 24 atoms in the conventional cell
Cell: a = 5.764 Å, b = 5.789 Å, c = 8.723 Å, α = 88.99 °, β = 89.47 °, γ = 60.20 °
Ti ×1 at 0.1549 0.1794 0.6957
Ti ×1 at 0.3328 0.8368 0.2095
Ti ×1 at 0.8325 0.3347 0.2118
Mn ×1 at 0.6703 0.6653 0.4814
Mn ×1 at 0.3259 0.3385 0.9805
Cr ×1 at 0.8322 0.8365 0.2002
Cr ×1 at 0.1689 0.6693 0.7002
Cr ×1 at 0.6637 0.1569 0.7236
O ×1 at 0.3494 0.8243 0.6059
O ×1 at 0.5220 0.5258 0.3480
O ×1 at 0.6609 0.6666 0.0942
O ×1 at 0.9984 0.9986 0.3167
O ×1 at 0.9964 0.0008 0.8133
O ×1 at 0.8282 0.3409 0.6000
O ×1 at 0.5303 0.9504 0.3431
O ×1 at 0.9517 0.5299 0.3422
O ×1 at 0.1683 0.1759 0.1028
O ×1 at 0.8442 0.8165 0.6080
O ×1 at 0.0505 0.4767 0.8392
O ×1 at 0.4815 0.0474 0.8467
O ×1 at 0.3520 0.3256 0.5974
O ×1 at 0.1604 0.6589 0.1045
O ×1 at 0.4735 0.4770 0.8435
O ×1 at 0.6511 0.1676 0.1071
Volume 252.5 Å³ per formula unit, formation energy -5399 kJ/mol

CaH10B2N2
Space group C2 (No. 5), 30 atoms in the conventional cell
Cell: a = 9.122 Å, b = 4.238 Å, c = 6.327 Å, β = 93.41 °
Ca ×2 at 0.5000 0.9520 0.0000
B ×4 at 0.6691 0.4631 0.2138
H ×4 at 0.8607 0.4379 0.4183
H ×4 at 0.6587 0.2807 0.6870
H ×4 at 0.5762 0.6200 0.3012
H ×4 at 0.8519 0.6866 0.7426
H ×4 at 0.6450 0.4935 0.0195
N ×4 at 0.8299 0.5471 0.2799
Volume 122.1 Å³ per formula unit, formation energy -660 kJ/mol